Crystal structure (calculated, ±0.7 kcal/mol per atom)

### MgMoW3Te4Se2S2
Space group P1 (No. 1), 13 atoms in the conventional cell
Cell: a = 3.366 Å, b = 3.366 Å, c = 38.182 Å, α = 88.84 °, β = 88.16 °, γ = 60.00 °
Mg ×1; neighbours 1 S at 2.64 Å, 1 Te at 3.15 Å
Te ×1; neighbours 3 W at 2.69 Å
Te ×1; neighbours 3 W at 2.69 Å
Te ×1; neighbours 3 W at 2.69 Å, 1 Mg at 3.15 Å
Te ×1; neighbours 3 W at 2.69 Å
Mo ×1; neighbours 6 S at 2.45 Å
W ×1; neighbours 6 Te at 2.69 Å, 6 W at 3.37 Å
W ×1; neighbours 6 Se at 2.54 Å
W ×1; neighbours 6 Te at 2.69 Å, 6 W at 3.37 Å
Se ×1; neighbours 3 W at 2.54 Å
Se ×1; neighbours 3 W at 2.54 Å
S ×1; neighbours 3 Mo at 2.45 Å
S ×1; neighbours 3 Mo at 2.45 Å, 1 Mg at 2.64 Å
Volume 374.4 Å³ per formula unit, formation energy -103 kcal/mol